Crystal structures (calculated, ±0.05 eV per atom)

MgZnLa2TiO6
Space group R3 (No. 146), 33 atoms in the conventional cell
Cell: a = 5.823 Å, c = 16.322 Å
La ×3; neighbours 6 O at 2.36–2.65 Å
La ×3; neighbours 6 O at 2.43–2.45 Å
Mg ×3; neighbours 3 O at 1.93 Å
Ti ×3; neighbours 3 O at 1.88 Å
Zn ×3; neighbours 6 O at 2.14–2.26 Å
O ×9; neighbours 1 Mg at 1.93 Å, 1 Zn at 2.14 Å, 2 La at 2.36–2.45 Å
O ×9; neighbours 1 Ti at 1.88 Å, 1 Zn at 2.26 Å, 2 La at 2.43–2.65 Å
Volume 159.7 Å³ per formula unit, formation energy −30.10 eV per formula unit

MgLa2VO6
Space group P-1 (No. 2), 10 atoms in the conventional cell
Cell: a = 5.422 Å, b = 5.437 Å, c = 5.512 Å, α = 60.72 °, β = 60.59 °, γ = 61.83 °
La ×2; neighbours 12 O at 2.40–3.14 Å
Mg ×1; neighbours 6 O at 2.03 Å
V ×1; neighbours 6 O at 1.86–1.96 Å
O ×2; neighbours 1 V at 1.96 Å, 1 Mg at 2.03 Å, 4 La at 2.40–3.12 Å
O ×2; neighbours 1 V at 1.86 Å, 1 Mg at 2.03 Å, 4 La at 2.45–3.13 Å
O ×2; neighbours 1 V at 1.96 Å, 1 Mg at 2.03 Å, 4 La at 2.40–3.14 Å
Volume 117.6 Å³ per formula unit, formation energy −33.60 eV per formula unit

Mg2La3W2O12
Space group P1 (No. 1), 19 atoms in the conventional cell
Cell: a = 5.552 Å, b = 5.589 Å, c = 7.807 Å, α = 90.33 °, β = 90.27 °, γ = 90.21 °
La ×1; neighbours 12 O at 2.43–3.17 Å
La ×1; neighbours 12 O at 2.40–3.32 Å
La ×1; neighbours 12 O at 2.40–3.34 Å
Mg ×1; neighbours 6 O at 2.04–2.12 Å
Mg ×1; neighbours 6 O at 2.00–2.08 Å
W ×1; neighbours 6 O at 1.84–2.02 Å
W ×1; neighbours 6 O at 1.82–2.01 Å
O ×1; neighbours 1 W at 2.02 Å, 1 Mg at 2.06 Å, 4 La at 2.43–3.17 Å
O ×1; neighbours 1 W at 2.01 Å, 1 Mg at 2.08 Å, 4 La at 2.41–3.20 Å
O ×1; neighbours 1 W at 1.84 Å, 1 Mg at 2.04 Å, 2 La at 2.46–3.14 Å
O ×1; neighbours 1 W at 1.82 Å, 1 Mg at 2.05 Å, 2 La at 2.62–3.01 Å
O ×1; neighbours 1 W at 1.88 Å, 1 Mg at 2.12 Å, 3 La at 2.60–2.96 Å
O ×1; neighbours 1 W at 1.94 Å, 1 Mg at 2.07 Å, 3 La at 2.51–3.34 Å
O ×1; neighbours 1 W at 1.99 Å, 1 Mg at 2.03 Å, 3 La at 2.40–3.22 Å
O ×1; neighbours 1 W at 1.97 Å, 1 Mg at 2.03 Å, 3 La at 2.48–2.97 Å
O ×1; neighbours 1 W at 1.90 Å, 1 Mg at 2.08 Å, 3 La at 2.51–3.32 Å
O ×1; neighbours 1 W at 1.96 Å, 1 Mg at 2.08 Å, 3 La at 2.52–3.03 Å
O ×1; neighbours 1 W at 1.96 Å, 1 Mg at 2.00 Å, 3 La at 2.40–3.14 Å
O ×1; neighbours 1 W at 2.01 Å, 1 Mg at 2.04 Å, 3 La at 2.44–2.77 Å
Volume 242.2 Å³ per formula unit, formation energy −58.52 eV per formula unit

Mg2LaPd
Space group Cmcm (No. 63), 16 atoms in the conventional cell
Cell: a = 4.312 Å, b = 10.516 Å, c = 8.230 Å
La ×4; neighbours 3 Pd at 2.98–3.14 Å, 10 Mg at 3.41–3.50 Å, 4 La at 4.30 Å
Mg ×8; neighbours 3 Pd at 2.79–2.82 Å, 4 Mg at 3.09–3.36 Å, 5 La at 3.41–3.50 Å
Pd ×4; neighbours 6 Mg at 2.79–2.82 Å, 3 La at 2.98–3.14 Å
Volume 93.3 Å³ per formula unit, formation energy −2.11 eV per formula unit

Mg2LaPm
Space group Fm-3m (No. 225), 16 atoms in the conventional cell
Cell: a = 7.791 Å
La ×4; neighbours 8 Mg at 3.37 Å, 6 Pm at 3.90 Å
Pm ×4; neighbours 8 Mg at 3.37 Å, 6 La at 3.90 Å
Mg ×8; neighbours 4 Pm at 3.37 Å, 4 La at 3.37 Å
Volume 118.2 Å³ per formula unit, formation energy −0.48 eV per formula unit

Mg2LaPr
Space group Fm-3m (No. 225), 16 atoms in the conventional cell
Cell: a = 7.822 Å
La ×4; neighbours 8 Mg at 3.39 Å, 6 Pr at 3.91 Å
Pr ×4; neighbours 8 Mg at 3.39 Å, 6 La at 3.91 Å
Mg ×8; neighbours 4 La at 3.39 Å, 4 Pr at 3.39 Å
Volume 119.6 Å³ per formula unit, formation energy −0.49 eV per formula unit

Mg4La23Pt7
Space group P6_3mc (No. 186), 68 atoms in the conventional cell
Cell: a = 10.273 Å, c = 23.136 Å
La ×6; neighbours 3 Pt at 2.99–3.79 Å, 2 Mg at 3.74 Å, 10 La at 3.76–3.91 Å
La ×6; neighbours 2 Pt at 2.95–2.99 Å, 2 Mg at 3.72 Å, 10 La at 3.79–3.92 Å
La ×6; neighbours 1 Mg at 3.53 Å, 11 La at 3.64–4.10 Å, 2 Pt at 3.71 Å
La ×6; neighbours 4 Pt at 2.94–3.64 Å, 1 Mg at 3.52 Å, 10 La at 3.63–4.00 Å
La ×6; neighbours 2 Mg at 3.52 Å, 2 Pt at 3.61–3.73 Å, 10 La at 3.68–3.86 Å
La ×2; neighbours 3 Pt at 2.98 Å, 3 Mg at 3.63 Å, 9 La at 3.75–3.96 Å
La ×6; neighbours 3 Pt at 3.03–3.08 Å, 11 La at 3.83–3.92 Å
La ×6; neighbours 3 Pt at 2.96–2.98 Å, 3 Mg at 3.63–3.68 Å, 9 La at 3.63–4.02 Å
La ×2; neighbours 3 Pt at 3.00 Å, 12 La at 3.63–4.10 Å
Mg ×2; neighbours 3 Mg at 3.18 Å, 9 La at 3.52–3.74 Å
Mg ×6; neighbours 3 Mg at 3.18–3.24 Å, 9 La at 3.52–3.74 Å
Pt ×6; neighbours 9 La at 2.98–3.64 Å
Pt ×2; neighbours 9 La at 2.96–3.73 Å
Pt ×6; neighbours 9 La at 2.94–3.79 Å
Volume 1057.2 Å³ per formula unit, formation energy −17.03 eV per formula unit

RbMg14La
Space group P-6m2 (No. 187), 16 atoms in the conventional cell
Cell: a = 6.797 Å, c = 10.521 Å
Rb ×1; neighbours 12 Mg at 3.40 Å, 2 La at 5.26 Å
La ×1; neighbours 12 Mg at 3.30–3.40 Å, 2 Rb at 5.26 Å
Mg ×3; neighbours 10 Mg at 3.18–3.50 Å, 2 La at 3.40 Å
Mg ×3; neighbours 10 Mg at 3.29–3.50 Å, 2 Rb at 3.40 Å
Mg ×6; neighbours 8 Mg at 3.18–3.40 Å, 1 La at 3.30 Å, 1 Rb at 3.41 Å
Mg ×2; neighbours 12 Mg at 3.29–3.40 Å
Volume 420.9 Å³ per formula unit, formation energy 1.81 eV per formula unit